Crystal structures (computed, ±0.03 eV per atom)

K2NSe4
Space group Cc (No. 9), 28 atoms in the conventional cell
Cell: a = 9.530 Å, b = 7.581 Å, c = 11.123 Å, β = 92.83 °
K ×4; neighbours 1 N at 3.01 Å, 8 Se at 3.27–4.08 Å
K ×4; neighbours 2 N at 2.98–3.21 Å, 8 Se at 3.22–4.18 Å
Se ×4; neighbours 1 Se at 2.36 Å, 4 K at 3.22–3.40 Å
Se ×4; neighbours 2 Se at 2.36 Å, 4 K at 3.42–4.18 Å
Se ×4; neighbours 1 Se at 2.35 Å, 4 K at 3.24–3.28 Å
Se ×4; neighbours 2 Se at 2.35 Å, 4 K at 3.45–4.08 Å
N ×4; neighbours 3 K at 2.98–3.21 Å
Volume 200.7 Å³ per formula unit, formation energy 0.27 eV per formula unit

Li3Cr2P5O18
Space group P-1 (No. 2), 56 atoms in the conventional cell
Cell: a = 6.344 Å, b = 9.337 Å, c = 10.057 Å, α = 96.69 °, β = 92.52 °, γ = 92.77 °
Li ×2; neighbours 5 O at 1.81–2.43 Å
Li ×2; neighbours 4 O at 1.88–1.98 Å
Li ×2; neighbours 4 O at 1.89–2.20 Å
Cr ×2; neighbours 6 O at 1.82–2.03 Å
Cr ×2; neighbours 6 O at 1.81–2.11 Å
P ×2; neighbours 4 O at 1.53–1.55 Å
P ×2; neighbours 4 O at 1.47–1.61 Å
P ×2; neighbours 4 O at 1.49–1.56 Å
P ×2; neighbours 4 O at 1.48–1.61 Å
P ×2; neighbours 4 O at 1.48–1.56 Å
O ×2; neighbours 2 P at 1.56–1.61 Å
O ×2; neighbours 2 P at 1.54–1.61 Å
O ×2; neighbours 1 P at 1.56 Å, 1 Cr at 1.83 Å, 1 Li at 2.43 Å
O ×2; neighbours 1 P at 1.49 Å, 2 Li at 1.81–1.95 Å
O ×2; neighbours 1 P at 1.53 Å, 1 Cr at 1.96 Å, 1 Li at 2.02 Å
O ×2; neighbours 1 P at 1.48 Å, 1 Li at 1.89 Å
O ×2; neighbours 1 P at 1.48 Å, 2 Li at 1.91–2.04 Å
O ×2; neighbours 1 P at 1.57 Å, 1 Cr at 1.93 Å, 2 Li at 1.98–2.20 Å
O ×2; neighbours 1 P at 1.53 Å, 1 Cr at 2.03 Å, 2 Li at 2.09–2.21 Å
O ×2; neighbours 1 P at 1.52 Å, 1 Cr at 1.81 Å
O ×2; neighbours 1 P at 1.47 Å, 1 Li at 1.88 Å
O ×2; neighbours 1 P at 1.49 Å, 1 Cr at 1.93 Å
O ×2; neighbours 1 P at 1.58 Å, 1 Cr at 1.82 Å
O ×2; neighbours 1 P at 1.55 Å, 1 Cr at 1.86 Å
O ×2; neighbours 1 P at 1.54 Å, 1 Cr at 1.95 Å, 1 Li at 2.02 Å
O ×2; neighbours 1 P at 1.55 Å, 1 Cr at 1.91 Å
O ×2; neighbours 1 P at 1.53 Å, 1 Cr at 2.11 Å
O ×2; neighbours 1 P at 1.53 Å, 1 Cr at 1.97 Å
Volume 295.1 Å³ per formula unit, formation energy -65.69 eV per formula unit

BaCuSi4O10
Space group P4/ncc (No. 130), 64 atoms in the conventional cell
Cell: a = 7.440 Å, c = 16.122 Å
Ba ×4; neighbours 12 O at 2.72–3.51 Å
Cu ×4; neighbours 4 O at 1.92 Å
Si ×16; neighbours 4 O at 1.58–1.63 Å
O ×16; neighbours 1 Si at 1.58 Å, 1 Cu at 1.92 Å, 2 Ba at 2.72–3.51 Å
O ×16; neighbours 2 Si at 1.63 Å, 1 Ba at 2.88 Å
O ×8; neighbours 2 Si at 1.61 Å
Volume 223.1 Å³ per formula unit, formation energy -47.39 eV per formula unit
Same arrangement of atoms: BaFeSi4O10, BaCrSi4O10

LiNiP4O12
Space group P-1 (No. 2), 36 atoms in the conventional cell
Cell: a = 6.927 Å, b = 6.999 Å, c = 9.382 Å, α = 108.38 °, β = 98.88 °, γ = 108.72 °
Li ×1; neighbours 6 O at 1.90–2.13 Å
Li ×1; neighbours 6 O at 1.99–2.12 Å
Ni ×2; neighbours 6 O at 1.86–2.10 Å
P ×2; neighbours 4 O at 1.48–1.59 Å
P ×2; neighbours 4 O at 1.45–1.60 Å
P ×2; neighbours 4 O at 1.45–1.59 Å
P ×2; neighbours 4 O at 1.46–1.58 Å
O ×2; neighbours 1 P at 1.49 Å, 1 Ni at 2.10 Å, 1 Li at 2.11 Å
O ×2; neighbours 1 P at 1.45 Å, 1 Li at 1.99 Å
O ×2; neighbours 1 P at 1.51 Å, 1 Ni at 1.87 Å, 1 Li at 2.05 Å
O ×2; neighbours 2 P at 1.59 Å
O ×2; neighbours 2 P at 1.59 Å
O ×2; neighbours 1 P at 1.48 Å, 1 Ni at 1.88 Å
O ×2; neighbours 2 P at 1.58 Å
O ×2; neighbours 1 P at 1.45 Å, 1 Li at 1.90 Å
O ×2; neighbours 1 P at 1.52 Å, 1 Ni at 1.89 Å, 1 Li at 2.12 Å
O ×2; neighbours 1 P at 1.46 Å, 1 Ni at 2.01 Å
O ×2; neighbours 1 P at 1.52 Å, 1 Ni at 1.86 Å, 1 Li at 2.13 Å
O ×2; neighbours 2 P at 1.58 Å
Volume 196.0 Å³ per formula unit, formation energy -39.90 eV per formula unit

MgAl2Si6O16
Space group P1 (No. 1), 25 atoms in the conventional cell
Cell: a = 4.944 Å, b = 8.475 Å, c = 8.602 Å, α = 84.79 °, β = 86.79 °, γ = 87.57 °
Mg ×1; neighbours 5 O at 1.98–2.26 Å
Al ×1; neighbours 4 O at 1.69–1.84 Å
Al ×1; neighbours 4 O at 1.69–1.80 Å
Si ×1; neighbours 4 O at 1.58–1.62 Å
Si ×1; neighbours 4 O at 1.58–1.63 Å
Si ×1; neighbours 4 O at 1.59–1.62 Å
Si ×1; neighbours 4 O at 1.59–1.65 Å
Si ×1; neighbours 4 O at 1.59–1.67 Å
Si ×1; neighbours 4 O at 1.59–1.65 Å
O ×1; neighbours 1 Si at 1.62 Å, 1 Al at 1.79 Å, 1 Mg at 1.98 Å
O ×1; neighbours 1 Si at 1.59 Å, 1 Al at 1.69 Å
O ×1; neighbours 2 Si at 1.60–1.62 Å
O ×1; neighbours 2 Si at 1.61 Å
O ×1; neighbours 2 Si at 1.65 Å, 1 Mg at 2.22 Å
O ×1; neighbours 2 Si at 1.59–1.61 Å
O ×1; neighbours 1 Si at 1.58 Å, 1 Al at 1.69 Å
O ×1; neighbours 1 Si at 1.58 Å, 1 Al at 1.70 Å
O ×1; neighbours 2 Si at 1.60–1.63 Å
O ×1; neighbours 2 Si at 1.62 Å
O ×1; neighbours 2 Si at 1.61 Å
O ×1; neighbours 2 Si at 1.59–1.62 Å
O ×1; neighbours 1 Si at 1.59 Å, 1 Al at 1.69 Å
O ×1; neighbours 1 Si at 1.62 Å, 1 Al at 1.84 Å, 1 Mg at 2.02 Å
O ×1; neighbours 1 Si at 1.67 Å, 1 Al at 1.80 Å, 1 Mg at 2.00 Å
O ×1; neighbours 1 Si at 1.59 Å, 1 Al at 1.77 Å, 1 Mg at 2.26 Å
Volume 358.1 Å³ per formula unit, formation energy -78.79 eV per formula unit

LiNiPO4
Space group Pc (No. 7), 28 atoms in the conventional cell
Cell: a = 7.759 Å, b = 5.112 Å, c = 8.327 Å, β = 104.58 °
Li ×2; neighbours 4 O at 1.84–2.07 Å
Li ×2; neighbours 4 O at 1.88–1.96 Å
Ni ×2; neighbours 5 O at 1.95–2.27 Å
Ni ×2; neighbours 4 O at 1.93–1.99 Å
P ×2; neighbours 4 O at 1.54 Å
P ×2; neighbours 4 O at 1.53–1.57 Å
O ×2; neighbours 1 P at 1.54 Å, 1 Li at 1.85 Å, 1 Ni at 1.99 Å
O ×2; neighbours 1 P at 1.54 Å, 1 Li at 1.92 Å, 1 Ni at 1.93 Å
O ×2; neighbours 1 P at 1.53 Å, 1 Li at 1.93 Å, 1 Ni at 1.95 Å
O ×2; neighbours 1 P at 1.57 Å, 2 Ni at 1.97–2.27 Å, 1 Li at 2.07 Å
O ×2; neighbours 1 P at 1.54 Å, 1 Li at 1.88 Å, 1 Ni at 2.04 Å
O ×2; neighbours 1 P at 1.53 Å, 1 Li at 1.96 Å, 1 Ni at 1.99 Å
O ×2; neighbours 1 P at 1.54 Å, 1 Li at 1.89 Å, 1 Ni at 1.96 Å
O ×2; neighbours 1 P at 1.54 Å, 1 Li at 1.84 Å, 1 Ni at 2.00 Å
Volume 79.9 Å³ per formula unit, formation energy -15.38 eV per formula unit

MgEr2Nb2O8
Space group P1 (No. 1), 13 atoms in the conventional cell
Cell: a = 5.160 Å, b = 5.366 Å, c = 6.052 Å, α = 87.92 °, β = 87.96 °, γ = 84.69 °
Er ×1; neighbours 6 O at 2.15–2.33 Å
Er ×1; neighbours 6 O at 2.17–2.37 Å
Mg ×1; neighbours 6 O at 1.98–2.15 Å
Nb ×1; neighbours 6 O at 1.94–2.29 Å, 1 Nb at 2.73 Å
Nb ×1; neighbours 6 O at 1.89–2.60 Å, 1 Nb at 2.73 Å
O ×1; neighbours 1 Nb at 1.98 Å, 1 Mg at 2.02 Å, 2 Er at 2.23–2.30 Å
O ×1; neighbours 1 Mg at 2.02 Å, 2 Nb at 2.07–2.10 Å, 1 Er at 2.28 Å
O ×1; neighbours 2 Nb at 1.94–2.60 Å, 1 Mg at 2.15 Å, 1 Er at 2.22 Å
O ×1; neighbours 1 Mg at 1.98 Å, 1 Nb at 2.13 Å, 2 Er at 2.17–2.21 Å
O ×1; neighbours 1 Nb at 2.09 Å, 2 Er at 2.15–2.22 Å
O ×1; neighbours 1 Mg at 2.06 Å, 2 Nb at 2.09–2.29 Å, 1 Er at 2.33 Å
O ×1; neighbours 2 Nb at 2.02–2.18 Å, 1 Mg at 2.09 Å, 1 Er at 2.29 Å
O ×1; neighbours 1 Nb at 1.89 Å, 2 Er at 2.33–2.37 Å
Volume 166.7 Å³ per formula unit, formation energy -39.77 eV per formula unit

BaLaMnMoO6
Space group F-43m (No. 216), 40 atoms in the conventional cell
Cell: a = 8.057 Å
Ba ×4; neighbours 12 O at 2.85 Å
La ×4; neighbours 12 O at 2.85 Å
Mn ×4; neighbours 6 O at 2.08 Å
Mo ×4; neighbours 6 O at 1.95 Å
O ×24; neighbours 1 Mo at 1.95 Å, 1 Mn at 2.08 Å, 2 La at 2.85 Å, 2 Ba at 2.85 Å
Volume 130.8 Å³ per formula unit, formation energy -27.23 eV per formula unit
Same arrangement of atoms: BaSrTbCrO6, NaSrTbNbO6, NaHfSnWO6, KLaDyNbO6